Zn2CoWO6 polymorphs (computed, ±7 meV/atom)

A) R3, 106.4 Å³ per formula unit, relative energy 0 meV/atom; a = 5.169 Å, c = 13.794 Å
   Zn (0.000, 0.000, 0.222): 6 O at 2.04–2.17 Å
   Zn (0.667, 0.333, 0.089): 3 O at 1.92 Å
   Co (0.333, 0.667, 0.178): 6 O at 2.03–2.18 Å
   W (0.000, 0.000, 0.011): 6 O at 1.84–2.02 Å
   O (0.016, 0.299, 0.109): 2 Zn at 1.92–2.17 Å, 1 W at 2.02 Å, 1 Co at 2.03 Å
   O (0.640, 0.011, 0.279): 1 W at 1.84 Å, 1 Zn at 2.04 Å, 1 Co at 2.18 Å

B) P2_1/c, 102.8 Å³ per formula unit, relative energy 28 meV/atom; a = 5.164 Å, b = 5.193 Å, c = 9.159 Å, β = 123.2 °
   Zn (0.270, 0.533, 0.758): 4 O at 1.99–2.05 Å
   Co (0.500, 0.500, 0.500): 6 O at 2.00–2.15 Å
   W (0.000, 0.500, 0.000): 6 O at 1.89–1.97 Å
   O (0.073, 0.811, 0.920): 1 W at 1.89 Å, 1 Zn at 1.99 Å, 1 Co at 2.14 Å
   O (0.735, 0.669, 0.053): 1 W at 1.90 Å, 1 Co at 2.00 Å, 1 Zn at 2.03 Å
   O (0.352, 0.912, 0.736): 1 W at 1.97 Å, 2 Zn at 2.02–2.05 Å, 1 Co at 2.15 Å


Zn2GaH8P3N2O12 polymorphs

A) P1, 300.2 Å³ per formula unit, relative energy 0 meV/atom
   Zn: 4 O at 1.91–1.98 Å
   Ga: 4 O at 1.81–1.84 Å
   P: 4 O at 1.50–1.59 Å
   H: 1 N at 1.02–1.04 Å
   N: 4 H at 1.02–1.04 Å
   O: 1 P at 1.50–1.59 Å, 0 to 1 Ga at 1.81–1.84 Å, 0 to 1 Zn at 1.91–1.98 Å

B) P1, 324.1 Å³ per formula unit, relative energy 208 meV/atom
   Zn: 2 to 4 O at 1.86–2.23 Å, 0 to 1 Ga at 2.37–2.39 Å
   Ga: 3 to 5 O at 1.82–2.15 Å, 0 to 1 Zn at 2.37–2.39 Å
   P: 4 O at 1.48–1.64 Å
   H: 1 N at 1.02–1.05 Å
   N: 4 H at 1.02–1.05 Å
   O: 0 to 2 P at 1.48–1.64 Å, 0 to 2 Zn at 1.86–2.23 Å, 0 to 2 Ga at 1.82–2.15 Å, 0 to 1 O at 1.49–1.56 Å


Zn2H10N12O5 polymorphs

a) P2/c, 290.3 Å³ per formula unit, relative energy 0 meV/atom
   Zn: 4 N at 2.11–2.13 Å, 2 O at 2.16–2.19 Å
   H: 1 O at 0.97 Å
   N: 1 to 2 N at 1.15–1.20 Å, 0 to 2 Zn at 2.11–2.13 Å
   O: 2 H at 0.97 Å, 0 to 1 Zn at 2.16–2.19 Å
b) P1, 368.2 Å³ per formula unit, relative energy 208 meV/atom
   Zn: 3 O at 1.91–2.23 Å, 1 N at 1.94 Å
   H: 0 to 1 O at 0.96–0.99 Å, 0 to 1 N at 1.02 Å
   N: 0 to 2 N at 1.10–1.61 Å, 0 to 1 Zn at 1.94 Å, 0 to 2 H at 1.02 Å, 0 to 1 O at 1.44–1.46 Å
   O: 1 to 2 H at 0.96–0.99 Å, 0 to 2 Zn at 1.91–2.23 Å, 0 to 1 N at 1.44–1.46 Å